Relaxed crystal structures (computed, ±0.05 eV/atom)

YbGd3
Space group P6_3/mmc (No. 194), 8 atoms in the conventional cell
Cell: a = 7.252 Å, c = 5.810 Å
Yb ×2; neighbours 12 Gd at 3.59–3.63 Å
Gd ×6; neighbours 8 Gd at 3.57–3.65 Å, 4 Yb at 3.59–3.63 Å
Volume 132.3 Å³ per formula unit, formation energy 0.052 eV/atom

K2MgSb2O6
Space group P1 (No. 1), 11 atoms in the conventional cell
Cell: a = 5.598 Å, b = 5.885 Å, c = 6.073 Å, α = 62.64 °, β = 73.24 °, γ = 69.11 °
K ×1; neighbours 7 O at 2.55–3.50 Å
K ×1; neighbours 8 O at 2.49–3.49 Å
Mg ×1; neighbours 5 O at 2.03–2.16 Å
Sb ×1; neighbours 4 O at 1.95–2.27 Å
Sb ×1; neighbours 6 O at 1.92–2.27 Å
O ×1; neighbours 1 Mg at 2.03 Å, 2 Sb at 2.09–2.16 Å, 3 K at 2.58–3.49 Å
O ×1; neighbours 1 Sb at 1.92 Å, 1 Mg at 2.06 Å, 2 K at 2.49–3.37 Å
O ×1; neighbours 2 Sb at 1.95–2.27 Å, 1 Mg at 2.16 Å, 2 K at 2.69–2.99 Å
O ×1; neighbours 2 Sb at 2.02 Å, 3 K at 2.55–3.50 Å
O ×1; neighbours 1 Sb at 1.94 Å, 1 Mg at 2.05 Å, 3 K at 2.59–3.10 Å
O ×1; neighbours 2 Sb at 1.99–2.27 Å, 1 Mg at 2.14 Å, 2 K at 2.85–3.10 Å
Volume 164.2 Å³ per formula unit, formation energy −1.829 eV/atom

CsUZrTe5
Space group Pmma (No. 51), 16 atoms in the conventional cell
Cell: a = 6.259 Å, b = 8.236 Å, c = 10.540 Å
Cs ×2; neighbours 12 Te at 3.85–4.12 Å, 4 Zr at 4.94 Å, 4 U at 5.35 Å, 2 Cs at 5.44 Å
Zr ×2; neighbours 6 Te at 2.88–2.90 Å, 2 Zr at 3.13 Å, 2 U at 3.90 Å, 4 Cs at 4.94 Å
U ×2; neighbours 8 Te at 3.10–3.34 Å, 2 Zr at 3.90 Å, 2 U at 4.61 Å, 4 Cs at 5.35 Å
Te ×4; neighbours 2 Zr at 2.90 Å, 1 U at 3.10 Å, 3 Cs at 3.85–4.05 Å
Te ×4; neighbours 2 U at 3.11 Å, 2 Te at 3.13 Å, 2 Cs at 3.98 Å
Te ×2; neighbours 2 Zr at 2.88 Å, 2 U at 3.34 Å, 2 Cs at 4.12 Å
Volume 271.6 Å³ per formula unit, formation energy −1.087 eV/atom

SrHf2Mo
Space group R3m (No. 160), 12 atoms in the conventional cell
Cell: a = 4.566 Å, c = 18.670 Å
Sr ×3; neighbours 7 Hf at 3.51–3.78 Å, 4 Mo at 3.61–3.71 Å, 6 Sr at 4.57 Å
Hf ×3; neighbours 3 Mo at 2.88 Å, 3 Hf at 3.01 Å, 4 Sr at 3.60–3.78 Å
Hf ×3; neighbours 3 Mo at 2.65 Å, 3 Hf at 3.01 Å, 3 Sr at 3.51 Å
Mo ×3; neighbours 6 Hf at 2.65–2.88 Å, 4 Sr at 3.61–3.71 Å
Volume 112.4 Å³ per formula unit, formation energy 0.620 eV/atom

Sr3Ti5O13
Space group P1 (No. 1), 105 atoms in the conventional cell
Cell: a = 5.575 Å, b = 11.787 Å, c = 31.403 Å, α = 90.20 °, β = 90.76 °, γ = 90.06 °
Sr: neighbours 11 to 12 O at 2.52–3.16 Å
Ti: neighbours 4 to 6 O at 1.78–2.21 Å, 0 to 1 Ti at 2.78 Å
O: neighbours 2 Ti at 1.78–2.21 Å, 0 to 4 Sr at 2.52–3.16 Å
Volume 412.7 Å³ per formula unit, formation energy −3.333 eV/atom

Na4Sc2SiP2O12
Space group Cc (No. 9), 252 atoms in the conventional cell
Cell: a = 15.691 Å, b = 9.058 Å, c = 21.610 Å, β = 90.03 °
Na: neighbours 6 to 7 O at 2.37–3.04 Å
Sc: neighbours 6 O at 1.96–2.19 Å
Si: neighbours 4 O at 1.62 Å
P: neighbours 4 O at 1.53 Å
O: neighbours 0 to 1 P at 1.53 Å, 1 Sc at 1.96–2.19 Å, 1 to 3 Na at 2.37–3.04 Å, 0 to 1 Si at 1.62 Å
Volume 256.0 Å³ per formula unit, formation energy −3.007 eV/atom